Crystal structure (calculated, machine-learned potential, ±0.03 eV per atom)

### LiTmF2
Space group C2 (No. 5), 32 atoms in the conventional cell
Cell: a = 12.295 Å, b = 7.103 Å, c = 7.638 Å, β = 127.47 °
Li ×4; neighbours 2 F at 1.88–2.02 Å
Li ×4; neighbours 3 F at 1.89–1.94 Å
Tm ×4; neighbours 6 F at 2.35–2.48 Å
Tm ×4; neighbours 5 F at 2.30–2.46 Å
F ×4; neighbours 1 Li at 1.92 Å, 3 Tm at 2.33–2.48 Å
F ×4; neighbours 2 Li at 1.94–2.02 Å, 2 Tm at 2.39 Å
F ×4; neighbours 1 Li at 1.88 Å, 3 Tm at 2.39–2.46 Å
F ×4; neighbours 1 Li at 1.89 Å, 3 Tm at 2.30–2.40 Å
Volume 66.2 Å³ per formula unit, formation energy -11.03 eV per formula unit

Crystal structures (±0.7 kcal/mol per atom)

MgZn2W2O8
Space group C2 (No. 5), 26 atoms in the conventional cell
Cell: a = 6.250 Å, b = 14.758 Å, c = 4.749 Å, β = 130.22 °
Mg ×2 at 0.0000 0.5113 0.0000; neighbours 4 O at 1.95–1.99 Å
Zn ×2 at 0.5000 0.3581 0.0000; neighbours 4 O at 1.96–2.08 Å
Zn ×2 at 0.5000 0.6582 0.5000; neighbours 4 O at 1.98 Å
W ×2 at 0.0000 0.3177 0.0000; neighbours 6 O at 1.90–2.12 Å
W ×2 at 0.0000 0.6774 0.5000; neighbours 6 O at 1.88–2.18 Å
O ×4 at 0.1895 0.5923 0.4239; neighbours 1 W at 1.91 Å, 1 Mg at 1.95 Å, 1 Zn at 1.98 Å
O ×4 at 0.2677 0.2861 0.5065; neighbours 2 W at 1.90–2.18 Å, 1 Zn at 2.08 Å
O ×4 at 0.2088 0.4112 0.9912; neighbours 1 W at 1.92 Å, 1 Zn at 1.96 Å, 1 Mg at 1.99 Å
O ×4 at 0.2736 0.7100 0.9972; neighbours 2 W at 1.88–2.12 Å, 1 Zn at 1.98 Å
Volume 167.2 Å³ per formula unit, formation energy -614 kcal/mol

V4NO10
Space group C2/m (No. 12), 30 atoms in the conventional cell
Cell: a = 11.663 Å, b = 3.621 Å, c = 9.732 Å, β = 101.38 °
V ×4 at 0.7989 0.5000 0.6585; neighbours 6 O at 1.57–2.62 Å
V ×4 at 0.5923 0.0000 0.6575; neighbours 6 O at 1.57–2.43 Å
N ×2 at 0.0000 0.0000 0.0000
O ×4 at 0.9356 0.5000 0.5963; neighbours 3 V at 1.81–2.43 Å
O ×4 at 0.8364 0.5000 0.8223; neighbours 1 V at 1.57 Å
O ×4 at 0.6090 0.0000 0.8217; neighbours 1 V at 1.57 Å
O ×4 at 0.6253 0.5000 0.6263; neighbours 3 V at 1.89–1.99 Å
O ×4 at 0.7581 0.0000 0.6158; neighbours 4 V at 1.90–2.62 Å
Volume 201.5 Å³ per formula unit, formation energy -630 kcal/mol